# Mixtures of solids and their lowest-energy products at 0 K (computed, machine-learned potential)

CuCl2 + HCl: no products of lower energy found
3 MnSe + 2 Tb = 3 Mn + Tb2Se3   -5.08 ± 0.3 eV
3 K2Te + MnTe = K6MnTe4   -0.82 ± 0.3 eV


CuCl2 + ScCl3: no products of lower energy found
CsBr + Rh: no products of lower energy found
4 SbF3 + 3 Hf → 4 Sb + 3 HfF4   -500 ± 9 kcal/mol


2 CuCl2 + Ti ⟶ Cu + CuCl + TiCl3   -4.37 ± 0.14 eV
Tm2O3 + Y2O3 ⟶ 2 YTmO3   -0.09 ± 0.17 eV


CuCl2 + LiCl: no products of lower energy found

SiCl4 + 2 Pb -> Si + 2 PbCl2
Formation energies (kJ/mol): SiCl4 −714.1; Pb 0.0; Si 0.0; PbCl2 −358.7.
ΔE = 1×(0.0) + 2×(−358.7) − 1×(−714.1) − 2×(0.0) ≈ −3 ± 13 kJ/mol

ZnS + Rh: no products of lower energy found

IrSe2 + Sm2Se3: no products of lower energy found